## Relaxed crystal structures (calculated, from a machine-learned potential, ±0.03 eV per atom)

MgCu2SiSe4
Space group Pmn2_1 (No. 31), 16 atoms in the conventional cell
Cell: a = 7.921 Å, b = 6.774 Å, c = 6.489 Å
Mg ×2 at 0.5000 0.6533 0.9941; neighbours 4 Se at 2.54–2.59 Å
Cu ×4 at 0.2466 0.1787 0.0072; neighbours 4 Se at 2.41–2.45 Å
Si ×2 at 0.5000 0.3231 0.4977; neighbours 4 Se at 2.27 Å
Se ×4 at 0.2686 0.1601 0.3772; neighbours 1 Si at 2.28 Å, 2 Cu at 2.41–2.45 Å, 1 Mg at 2.59 Å
Se ×2 at 0.5000 0.3053 0.8485; neighbours 1 Si at 2.28 Å, 2 Cu at 2.41 Å, 1 Mg at 2.54 Å
Se ×2 at 0.5000 0.6427 0.3908; neighbours 1 Si at 2.27 Å, 2 Cu at 2.42 Å, 1 Mg at 2.58 Å
Volume 174.1 Å³ per formula unit, formation energy -5.70 eV per formula unit

TlMgCu3Se4
Space group P-43m (No. 215), 9 atoms in the conventional cell
Cell: a = 5.884 Å
Mg ×1 at 0.0000 0.0000 0.0000; neighbours 4 Se at 2.51 Å
Tl ×1 at 0.5000 0.5000 0.5000; neighbours 4 Se at 2.59 Å
Cu ×3 at 0.5000 0.0000 0.5000; neighbours 4 Se at 2.56 Å
Se ×4 at 0.7541 0.7541 0.7541; neighbours 1 Mg at 2.51 Å, 3 Cu at 2.56 Å, 1 Tl at 2.59 Å
Volume 203.7 Å³ per formula unit, formation energy -2.42 eV per formula unit
Same arrangement of atoms: CdCu3AlSe4, Cu3NiHgSe4, MgCu3ScSe4, Cu3PbAlSe4

* * *

## Relaxed crystal structures (±1.2 kcal/mol per atom)

MgCu3YSe4
Space group P-43m (No. 215), 9 atoms in the conventional cell
Cell: a = 5.921 Å
Y ×1; neighbours 4 Se at 2.61 Å
Mg ×1; neighbours 4 Se at 2.52 Å
Cu ×3; neighbours 4 Se at 2.58 Å
Se ×4; neighbours 1 Mg at 2.52 Å, 3 Cu at 2.58 Å, 1 Y at 2.61 Å
Volume 207.6 Å³ per formula unit, formation energy -186 kcal/mol

Mg6CuSi
Space group P-6 (No. 174), 8 atoms in the conventional cell
Cell: a = 6.673 Å, c = 4.208 Å
Mg ×3; neighbours 1 Cu at 2.70 Å, 2 Si at 2.81 Å, 8 Mg at 3.06–3.29 Å
Mg ×3; neighbours 1 Si at 2.72 Å, 2 Cu at 2.75 Å, 8 Mg at 3.06–3.29 Å
Cu ×1; neighbours 9 Mg at 2.70–2.75 Å
Si ×1; neighbours 9 Mg at 2.72–2.81 Å
Volume 162.3 Å³ per formula unit, formation energy -2 kcal/mol

Mg6CuSi
Space group Amm2 (No. 38), 16 atoms in the conventional cell
Cell: a = 4.754 Å, b = 6.306 Å, c = 10.262 Å
Mg ×4; neighbours 2 Cu at 2.95–3.07 Å, 8 Mg at 2.97–3.16 Å, 2 Si at 2.99–3.04 Å
Mg ×4; neighbours 8 Mg at 2.90–3.25 Å, 2 Cu at 2.94 Å, 2 Si at 2.98 Å
Mg ×2; neighbours 2 Cu at 2.90 Å, 10 Mg at 2.90–3.15 Å
Mg ×2; neighbours 2 Si at 2.93 Å, 10 Mg at 2.97–3.15 Å
Cu ×2; neighbours 10 Mg at 2.90–3.07 Å
Si ×2; neighbours 10 Mg at 2.93–3.04 Å
Volume 153.8 Å³ per formula unit, formation energy 14 kcal/mol

Mg2SmCu9
Space group P6_3/mmc (No. 194), 24 atoms in the conventional cell
Cell: a = 5.010 Å, c = 16.134 Å
Sm ×2; neighbours 18 Cu at 2.89–3.24 Å, 2 Mg at 3.51 Å
Mg ×4; neighbours 12 Cu at 2.88–2.94 Å, 3 Mg at 3.08 Å, 1 Sm at 3.51 Å
Cu ×2; neighbours 9 Cu at 2.51–2.89 Å, 3 Sm at 2.89 Å
Cu ×12; neighbours 7 Cu at 2.45–2.53 Å, 3 Mg at 2.88–2.89 Å, 2 Sm at 3.24 Å
Cu ×2; neighbours 9 Cu at 2.52–2.89 Å, 3 Sm at 2.89 Å
Cu ×2; neighbours 6 Cu at 2.45 Å, 6 Mg at 2.94 Å
Volume 175.4 Å³ per formula unit, formation energy -42 kcal/mol

MgCu4Sn
Space group F-43m (No. 216), 24 atoms in the conventional cell
Cell: a = 7.003 Å
Mg ×4; neighbours 12 Cu at 2.90 Å, 4 Sn at 3.03 Å
Cu ×16; neighbours 6 Cu at 2.47–2.49 Å, 3 Mg at 2.90 Å, 3 Sn at 2.90 Å
Sn ×4; neighbours 12 Cu at 2.90 Å, 4 Mg at 3.03 Å
Volume 85.9 Å³ per formula unit, formation energy -21 kcal/mol

MgCuSn
Space group F-43m (No. 216), 12 atoms in the conventional cell
Cell: a = 6.342 Å
Mg ×4; neighbours 4 Sn at 2.75 Å, 6 Cu at 3.17 Å
Cu ×4; neighbours 4 Sn at 2.75 Å, 6 Mg at 3.17 Å
Sn ×4; neighbours 4 Mg at 2.75 Å, 4 Cu at 2.75 Å
Volume 63.8 Å³ per formula unit, formation energy 4 kcal/mol